## Relaxed crystal structures (calculated, ±1.2 kcal/mol per atom)

CrCoB
Space group Fmmm (No. 69), 24 atoms in the conventional cell
Cell: a = 4.211 Å, b = 7.013 Å, c = 7.360 Å
Cr ×8; neighbours 4 B at 2.21 Å, 3 Cr at 2.29–2.43 Å, 8 Co at 2.66–2.70 Å
Co ×8; neighbours 4 B at 2.13 Å, 3 Co at 2.43–2.47 Å, 8 Cr at 2.66–2.70 Å
B ×8; neighbours 4 Co at 2.13 Å, 4 Cr at 2.21 Å
Volume 27.2 Å³ per formula unit, formation energy -15 kcal/mol

Tm3Ir
Space group Pnma (No. 62), 16 atoms in the conventional cell
Cell: a = 7.194 Å, b = 8.963 Å, c = 6.213 Å
Tm ×8; neighbours 3 Ir at 2.82–3.10 Å, 11 Tm at 3.41–3.93 Å
Tm ×4; neighbours 3 Ir at 2.72–3.77 Å, 12 Tm at 3.41–3.93 Å
Ir ×4; neighbours 9 Tm at 2.72–3.77 Å
Volume 100.2 Å³ per formula unit, formation energy -54 kcal/mol

## Relaxed crystal structures (±5 kJ/mol per atom)

### Ag7NO11
Space group C2 (No. 5), 38 atoms in the conventional cell
Cell: a = 9.814 Å, b = 9.903 Å, c = 6.794 Å, β = 133.65 °
Ag ×2 at 0.5000 0.4982 0.5000; neighbours 8 O at 2.33–2.48 Å
Ag ×2 at 0.5000 0.5013 0.0000; neighbours 6 O at 2.08–2.55 Å
Ag ×4 at 0.7498 0.2487 0.4996; neighbours 6 O at 2.05–2.72 Å
Ag ×4 at 0.2506 0.2484 0.0012; neighbours 6 O at 2.05–2.72 Å
Ag ×2 at 0.5000 0.9983 0.0000; neighbours 4 O at 2.02 Å
N ×2 at 0.5000 0.0037 0.5000; neighbours 3 O at 1.25 Å
O ×4 at 0.4998 0.6414 0.7726; neighbours 4 Ag at 2.08–2.33 Å
O ×4 at 0.2905 0.8603 0.7899; neighbours 4 Ag at 2.02–2.47 Å
O ×4 at 0.3484 0.9403 0.3441; neighbours 1 N at 1.25 Å, 3 Ag at 2.55–2.66 Å
O ×2 at 0.5000 0.1300 0.5000; neighbours 1 N at 1.25 Å, 4 Ag at 2.72 Å
O ×4 at 0.2904 0.1365 0.7906; neighbours 4 Ag at 2.02–2.48 Å
O ×4 at 0.4997 0.3584 0.7747; neighbours 4 Ag at 2.08–2.33 Å
Volume 238.9 Å³ per formula unit, formation energy −93 kJ/mol

---

### Mg6MnSb
Space group Amm2 (No. 38), 16 atoms in the conventional cell
Cell: a = 5.122 Å, b = 6.246 Å, c = 10.797 Å
Mg ×4 at 0.5000 0.7483 0.9163; neighbours 2 Mn at 3.10–3.14 Å, 8 Mg at 3.10–3.14 Å, 2 Sb at 3.11 Å
Mg ×4 at 0.0000 0.7588 0.0828; neighbours 8 Mg at 3.01–3.23 Å, 2 Mn at 3.11 Å, 2 Sb at 3.16 Å
Mg ×2 at 0.0000 0.5000 0.8306; neighbours 10 Mg at 3.07–3.17 Å, 2 Mn at 3.11 Å
Mg ×2 at 0.0000 0.5000 0.3364; neighbours 10 Mg at 3.06–3.18 Å, 2 Sb at 3.15 Å
Mn ×2 at 0.5000 0.5000 0.6676; neighbours 10 Mg at 3.10–3.14 Å, 2 Sb at 3.12 Å
Sb ×2 at 0.5000 0.5000 0.1673; neighbours 10 Mg at 3.11–3.16 Å, 2 Mn at 3.12 Å
Volume 172.7 Å³ per formula unit, formation energy −17 kJ/mol

---

### Mg4Si7
Space group Pm (No. 6), 22 atoms in the conventional cell
Cell: a = 6.747 Å, b = 4.206 Å, c = 14.091 Å, β = 102.04 °
Mg ×1 at 0.1768 0.5000 0.9506; neighbours 7 Si at 2.89–3.03 Å
Mg ×1 at 0.2919 0.5000 0.5088; neighbours 4 Si at 2.64–2.76 Å, 8 Mg at 3.14–3.23 Å
Mg ×1 at 0.0779 0.0000 0.3493; neighbours 6 Si at 2.80–3.05 Å, 4 Mg at 3.19–3.36 Å
Mg ×1 at 0.5392 0.0000 0.6540; neighbours 6 Si at 2.82–2.97 Å, 6 Mg at 3.16–3.52 Å
Mg ×1 at 0.6447 0.5000 0.8441; neighbours 8 Si at 2.86–2.98 Å, 3 Mg at 3.13–3.36 Å
Mg ×1 at 0.6974 0.5000 0.0704; neighbours 10 Si at 2.83–3.14 Å, 1 Mg at 3.13 Å
Mg ×1 at 0.5640 0.0000 0.4176; neighbours 8 Si at 2.80–3.05 Å, 5 Mg at 3.22–3.37 Å
Mg ×1 at 0.0080 0.0000 0.5784; neighbours 8 Si at 2.87–3.05 Å, 5 Mg at 3.14–3.52 Å
Si ×1 at 0.5001 0.0000 0.9524; neighbours 3 Si at 2.34–2.47 Å, 6 Mg at 2.83–3.03 Å
Si ×1 at 0.8715 0.0000 0.9651; neighbours 3 Si at 2.43–2.47 Å, 6 Mg at 2.93–2.98 Å
Si ×1 at 0.9702 0.0000 0.1435; neighbours 4 Si at 2.37–2.47 Å, 3 Mg at 2.84 Å
Si ×1 at 0.3496 0.0000 0.0917; neighbours 2 Si at 2.39–2.41 Å, 2 Mg at 2.96 Å
Si ×1 at 0.6910 0.5000 0.5567; neighbours 2 Si at 2.36–2.38 Å, 7 Mg at 2.64–2.97 Å
Si ×1 at 0.8967 0.5000 0.4388; neighbours 2 Si at 2.37 Å, 7 Mg at 2.64–3.05 Å
Si ×1 at 0.1668 0.5000 0.1547; neighbours 3 Si at 2.38–2.47 Å, 2 Mg at 2.89–3.14 Å
Si ×1 at 0.9254 0.0000 0.8002; neighbours 4 Si at 2.43–2.45 Å, 3 Mg at 2.97 Å
Si ×1 at 0.2708 0.5000 0.7022; neighbours 3 Si at 2.45–2.50 Å, 6 Mg at 2.76–3.05 Å
Si ×1 at 0.6702 0.0000 0.2063; neighbours 4 Si at 2.37–2.41 Å, 3 Mg at 2.88–3.05 Å
Si ×1 at 0.3325 0.5000 0.3209; neighbours 2 Si at 2.37 Å, 5 Mg at 2.72–2.80 Å
Si ×1 at 0.2851 0.0000 0.7989; neighbours 4 Si at 2.34–2.50 Å, 1 Mg at 2.93 Å
Si ×1 at 0.9112 0.5000 0.7104; neighbours 4 Si at 2.36–2.45 Å, 3 Mg at 2.86–2.97 Å
Si ×1 at 0.6625 0.5000 0.2883; neighbours 4 Si at 2.37–2.41 Å, 3 Mg at 2.95–3.13 Å
Volume 195.5 Å³ per formula unit, formation energy 136 kJ/mol